Relaxed crystal structures (computed, machine-learned potential, ±0.05 eV per atom)

### Li4V3P8O29
Space group P1 (No. 1), 88 atoms in the conventional cell
Cell: a = 9.498 Å, b = 9.513 Å, c = 14.203 Å, α = 84.63 °, β = 84.89 °, γ = 60.31 °
Li: neighbours 3 to 4 O at 1.83–2.18 Å
V: neighbours 6 O at 1.78–2.02 Å
P: neighbours 4 O at 1.45–1.60 Å
O: neighbours 1 to 2 P at 1.45–1.60 Å, 0 to 2 Li at 1.83–2.18 Å, 0 to 1 V at 1.78–2.02 Å
Volume 554.3 Å³ per formula unit, formation energy -106.39 eV per formula unit

---

### Nd4Fe28BC
Space group Cmmm (No. 65), 136 atoms in the conventional cell
Cell: a = 12.344 Å, b = 12.388 Å, c = 12.020 Å
Nd ×4 at 0.7309 0.0000 0.5000; neighbours 16 Fe at 3.03–3.28 Å, 2 B at 3.24 Å, 2 Nd at 3.76 Å
Nd ×4 at 0.0000 0.7612 0.0000; neighbours 16 Fe at 3.01–3.22 Å, 2 C at 3.35 Å, 2 Nd at 3.69 Å
Nd ×4 at 0.0000 0.1426 0.5000; neighbours 1 B at 2.89 Å, 16 Fe at 3.06–3.36 Å, 3 Nd at 3.53–3.76 Å
Nd ×4 at 0.3567 0.0000 0.0000; neighbours 1 C at 2.83 Å, 16 Fe at 3.02–3.37 Å, 3 Nd at 3.54–3.69 Å
Fe ×8 at 0.6833 0.0000 0.2528; neighbours 12 Fe at 2.62–2.76 Å, 2 Nd at 3.03–3.08 Å
Fe ×8 at 0.0000 0.8181 0.7564; neighbours 12 Fe at 2.62–2.79 Å, 2 Nd at 3.01–3.12 Å
Fe ×8 at 0.9022 0.0000 0.2917; neighbours 9 Fe at 2.37–2.74 Å, 3 Nd at 3.28–3.29 Å
Fe ×8 at 0.0000 0.5977 0.7968; neighbours 9 Fe at 2.38–2.77 Å, 3 Nd at 3.17–3.25 Å
Fe ×16 at 0.8023 0.8390 0.3228; neighbours 10 Fe at 2.37–2.63 Å, 2 Nd at 3.05–3.25 Å
Fe ×16 at 0.1620 0.6978 0.8252; neighbours 10 Fe at 2.38–2.64 Å, 2 Nd at 3.01–3.24 Å
Fe ×4 at 0.0000 0.0000 0.1065; neighbours 2 C at 2.03 Å, 9 Fe at 2.47–2.79 Å, 2 Nd at 3.22 Å
Fe ×4 at 0.5000 0.0000 0.6155; neighbours 2 B at 2.07 Å, 9 Fe at 2.49–2.78 Å, 2 Nd at 3.17 Å
Fe ×16 at 0.1045 0.3286 0.3718; neighbours 1 B at 2.09 Å, 10 Fe at 2.45–3.08 Å, 2 Nd at 3.05 Å
Fe ×16 at 0.1698 0.8957 0.8783; neighbours 1 C at 2.02 Å, 10 Fe at 2.46–2.93 Å, 2 Nd at 3.02–3.05 Å
Fe ×4 at 0.7500 0.7500 0.5000; neighbours 8 Fe at 2.48–2.56 Å, 4 Nd at 3.11–3.36 Å
Fe ×4 at 0.2500 0.7500 0.0000; neighbours 8 Fe at 2.45–2.53 Å, 4 Nd at 3.09–3.37 Å
B ×4 at 0.0000 0.3757 0.5000; neighbours 6 Fe at 2.07–2.09 Å, 3 Nd at 2.89–3.24 Å
C ×4 at 0.1278 0.0000 0.0000; neighbours 6 Fe at 2.02 Å, 3 Nd at 2.83–3.35 Å
Volume 459.5 Å³ per formula unit, formation energy -0.74 eV per formula unit

---

### La3MoO7
Space group P2_1/c (No. 14), 44 atoms in the conventional cell
Cell: a = 11.091 Å, b = 7.575 Å, c = 7.690 Å, β = 90.03 °
La ×4 at 0.7508 0.2204 0.9918; neighbours 8 O at 2.42–3.27 Å
La ×4 at 0.5290 0.9394 0.2409; neighbours 8 O at 2.34–3.13 Å
La ×4 at 0.9719 0.5558 0.7558; neighbours 7 O at 2.33–2.61 Å
Mo ×4 at 0.7503 0.7474 0.0010; neighbours 6 O at 1.86–2.09 Å
O ×4 at 0.6275 0.9519 0.9601; neighbours 1 Mo at 2.09 Å, 3 La at 2.42–2.47 Å
O ×4 at 0.8701 0.5664 0.4652; neighbours 1 Mo at 1.96 Å, 3 La at 2.50–2.61 Å
O ×4 at 0.1239 0.4285 0.9588; neighbours 1 Mo at 1.95 Å, 3 La at 2.44–3.02 Å
O ×4 at 0.3820 0.1024 0.4555; neighbours 1 Mo at 1.86 Å, 4 La at 2.55–3.27 Å
O ×4 at 0.6196 0.2206 0.2467; neighbours 4 La at 2.34–2.44 Å
O ×4 at 0.8821 0.2763 0.7463; neighbours 4 La at 2.33–2.44 Å
O ×4 at 0.7527 0.8245 0.2540; neighbours 2 Mo at 1.98–2.03 Å, 2 La at 2.59–2.63 Å
Volume 161.5 Å³ per formula unit, formation energy -36.00 eV per formula unit

---

### CoN6Cl2O2
Space group P-1 (No. 2), 22 atoms in the conventional cell
Cell: a = 5.988 Å, b = 6.830 Å, c = 8.232 Å, α = 87.71 °, β = 82.36 °, γ = 77.10 °
Co ×2 at 0.8706 0.0967 0.1751; neighbours 5 N at 1.87–1.98 Å, 2 Cl at 2.25 Å
N ×2 at 0.1983 0.7313 0.2912; neighbours 2 O at 1.20 Å, 1 N at 1.49 Å
N ×2 at 0.6300 0.3205 0.1155; neighbours 2 N at 1.39–1.43 Å, 1 Co at 1.95 Å
N ×2 at 0.6991 0.2876 0.3446; neighbours 2 N at 1.38–1.40 Å, 1 Co at 1.97 Å
N ×2 at 0.5536 0.2123 0.2562; neighbours 2 N at 1.40–1.43 Å, 1 Co at 1.93 Å
N ×2 at 0.7729 0.3908 0.2078; neighbours 2 N at 1.38 Å, 1 Co at 1.98 Å
N ×2 at 0.9844 0.8921 0.3200; neighbours 1 N at 1.49 Å, 1 Cl at 1.66 Å, 1 Co at 1.87 Å
Cl ×2 at 0.8034 0.8270 0.4725; neighbours 1 N at 1.66 Å
Cl ×2 at 0.1910 0.1202 0.0054; neighbours 2 Co at 2.25 Å
O ×2 at 0.1780 0.5608 0.3148; neighbours 1 N at 1.20 Å
O ×2 at 0.3686 0.7952 0.2481; neighbours 1 N at 1.20 Å
Volume 162.6 Å³ per formula unit, formation energy 7.38 eV per formula unit

---

### Tm2GeO5
Space group C2/c (No. 15), 64 atoms in the conventional cell
Cell: a = 14.716 Å, b = 6.761 Å, c = 10.359 Å, β = 121.90 °
Tm ×8 at 0.4636 0.2578 0.5329; neighbours 7 O at 2.17–2.68 Å
Tm ×8 at 0.6377 0.6259 0.8381; neighbours 7 O at 2.18–3.18 Å
Ge ×8 at 0.8151 0.5947 0.6924; neighbours 4 O at 1.73–1.76 Å
O ×8 at 0.4836 0.5965 0.6033; neighbours 4 Tm at 2.17–2.37 Å
O ×8 at 0.2951 0.9226 0.5554; neighbours 1 Ge at 1.74 Å, 2 Tm at 2.24 Å
O ×8 at 0.6174 0.2972 0.8267; neighbours 1 Ge at 1.76 Å, 3 Tm at 2.24–2.68 Å
O ×8 at 0.6957 0.6558 0.6772; neighbours 1 Ge at 1.73 Å, 2 Tm at 2.25–2.28 Å
O ×8 at 0.9162 0.5085 0.8691; neighbours 1 Ge at 1.74 Å, 3 Tm at 2.26–3.18 Å
Volume 109.4 Å³ per formula unit, formation energy -26.28 eV per formula unit

---

### CuRe2Cl
Space group Fm-3m (No. 225), 16 atoms in the conventional cell
Cell: a = 6.001 Å
Cu ×4 at 0.5000 0.0000 0.5000; neighbours 8 Re at 2.60 Å
Re ×8 at 0.2500 0.7500 0.7500; neighbours 4 Cu at 2.60 Å, 4 Cl at 2.60 Å
Cl ×4 at 0.0000 0.5000 0.0000; neighbours 8 Re at 2.60 Å
Volume 54.0 Å³ per formula unit, formation energy 5.06 eV per formula unit